LiMg3 polymorphs (computed, machine-learned potential, ±3 kJ/mol)

a) Pmm2, 87.4 Å³ per formula unit, energy above the lowest 2.7 kJ/mol
   Li: 10 Mg at 3.10–3.16 Å, 2 Li at 3.17 Å
   Mg: 8 Mg at 3.12–3.17 Å, 4 Li at 3.16 Å
   Mg: 4 Li at 3.11 Å, 8 Mg at 3.12–3.20 Å
   Mg: 2 Li at 3.10 Å, 10 Mg at 3.12–3.20 Å
b) Fm-3m, 86.1 Å³ per formula unit, energy above the lowest 0.8 kJ/mol
   Li: 8 Mg at 3.03 Å
   Mg: 8 Mg at 3.03 Å
   Mg: 10 Mg at 3.03–3.50 Å, 4 Li at 3.03 Å
c) Imm2, 87.3 Å³ per formula unit, energy above the lowest 2.3 kJ/mol
   Li: 10 Mg at 3.09–3.18 Å, 2 Li at 3.17 Å
   Mg: 8 Mg at 3.12–3.17 Å, 4 Li at 3.13–3.18 Å
   Mg: 3 Li at 3.09–3.14 Å, 9 Mg at 3.12–3.17 Å
d) P-6m2, 87.5 Å³ per formula unit, energy above the lowest 2.9 kJ/mol
   Li: 6 Mg at 3.05 Å, 6 Li at 3.16 Å
   Mg: 12 Mg at 3.16 Å
   Mg: 3 Li at 3.05 Å, 9 Mg at 3.16 Å
e) Pm-3m, 87.2 Å³ per formula unit, energy above the lowest 6.1 kJ/mol
   Li: 12 Mg at 3.14 Å
   Mg: 8 Mg at 3.14 Å, 4 Li at 3.14 Å
f) P6_3/mmc, 86.9 Å³ per formula unit, energy above the lowest 0.0 kJ/mol
   Li: 12 Mg at 3.10–3.16 Å
   Mg: 4 Li at 3.10–3.16 Å, 8 Mg at 3.12–3.19 Å